# Crystal structures (calculated, ±5 kJ/mol per atom)

### HfOs3
Space group Pm-3m (No. 221), 4 atoms in the conventional cell
Cell: a = 3.944 Å
Hf ×1 at 0.5000 0.5000 0.5000
Os ×3 at 0.0000 0.0000 0.5000
Volume 61.3 Å³ per formula unit, formation energy -30 kJ/mol

### HfOsP
Space group P-62m (No. 189), 9 atoms in the conventional cell
Cell: a = 6.376 Å, c = 3.804 Å
Hf ×3 at 0.4161 0.4161 0.0000
P ×2 at 0.6667 0.3333 0.5000
P ×1 at 0.0000 0.0000 0.0000
Os ×3 at 0.7524 0.7524 0.5000
Volume 44.7 Å³ per formula unit, formation energy -273 kJ/mol

### Hf2ReOs
Space group Fm-3m (No. 225), 16 atoms in the conventional cell
Cell: a = 6.481 Å
Hf ×8 at 0.2500 0.2500 0.7500
Re ×4 at 0.0000 0.0000 0.5000
Os ×4 at 0.0000 0.0000 0.0000
Volume 68.1 Å³ per formula unit, formation energy -200 kJ/mol

### HfOsSi
Space group Ima2 (No. 46), 36 atoms in the conventional cell
Cell: a = 7.353 Å, b = 11.399 Å, c = 6.627 Å
Hf ×4 at 0.7500 0.6979 0.7061
Hf ×4 at 0.2500 0.7813 0.2262
Hf ×4 at 0.2500 0.9967 0.5843
Si ×8 at 0.5062 0.6675 0.0050
Si ×4 at 0.2500 0.9753 0.9941
Os ×8 at 0.5270 0.8760 0.8789
Os ×4 at 0.0000 0.0000 0.2495
Volume 46.3 Å³ per formula unit, formation energy -253 kJ/mol

### HfTaOs2
Space group Fm-3m (No. 225), 16 atoms in the conventional cell
Cell: a = 6.385 Å
Hf ×4 at 0.0000 0.0000 0.0000
Ta ×4 at 0.5000 0.5000 0.5000
Os ×8 at 0.7500 0.7500 0.2500
Volume 65.1 Å³ per formula unit, formation energy -185 kJ/mol

### Hf2TcOs
Space group Fm-3m (No. 225), 16 atoms in the conventional cell
Cell: a = 6.466 Å
Hf ×8 at 0.2500 0.2500 0.7500
Tc ×4 at 0.0000 0.0000 0.5000
Os ×4 at 0.5000 0.0000 0.5000
Volume 67.6 Å³ per formula unit, formation energy -246 kJ/mol

### HfTiOs2
Space group Fm-3m (No. 225), 16 atoms in the conventional cell
Cell: a = 6.317 Å
Hf ×4 at 0.0000 0.0000 0.0000
Ti ×4 at 0.0000 0.5000 0.0000
Os ×8 at 0.7500 0.7500 0.7500
Volume 63.0 Å³ per formula unit, formation energy -254 kJ/mol

### TmHfOs2
Space group Fm-3m (No. 225), 16 atoms in the conventional cell
Cell: a = 6.555 Å
Tm ×4 at 0.5000 0.0000 0.0000
Hf ×4 at 0.0000 0.0000 0.0000
Os ×8 at 0.7500 0.7500 0.7500
Volume 70.4 Å³ per formula unit, formation energy -159 kJ/mol